Crystal structures (calculated, machine-learned potential, ±3 kJ/mol per atom)

### In2S3
Space group I4_1/amd (No. 141), 80 atoms in the conventional cell, origin choice 2
Cell: a = 7.588 Å, c = 32.248 Å
In ×8 at 0.0000 0.7500 0.2956
In ×16 at 0.2302 0.2500 0.5825
In ×8 at 0.2500 0.2500 0.2500
S ×16 at 0.2729 0.2500 0.6631
S ×16 at 0.2586 0.2500 0.3285
S ×16 at 0.7569 0.2500 0.5009
Volume 116.1 Å³ per formula unit, formation energy -358 kJ/mol
Same arrangement of atoms: Al2S3

### In3S4
Space group Fd-3m (No. 227), 56 atoms in the conventional cell, origin choice 2
Cell: a = 10.942 Å
In ×8 at 0.6250 0.1250 0.6250
In ×16 at 0.5000 0.2500 0.2500
S ×32 at 0.7413 0.5087 0.5087
Volume 163.8 Å³ per formula unit, formation energy -422 kJ/mol
Same arrangement of atoms: Si3N4, Co3S4, Sn3N4, Fe3S4